# Crystal structures (calculated, ±0.05 eV per atom)

SiO2
Space group Pban (No. 50), 24 atoms in the conventional cell, origin choice 2
Cell: a = 8.601 Å, b = 9.710 Å, c = 3.847 Å
Si ×8 at 0.0759 0.3580 0.3426; neighbours 4 O at 1.62–1.70 Å, 1 Si at 2.42 Å
O ×4 at 0.1051 0.2500 0.0000; neighbours 2 Si at 1.70 Å
O ×4 at 0.5000 0.0000 0.5000; neighbours 2 Si at 1.64 Å
O ×4 at 0.0485 0.7500 0.5000; neighbours 2 Si at 1.62 Å
O ×4 at 0.2500 0.1165 0.5000; neighbours 2 Si at 1.63 Å
Volume 40.2 Å³ per formula unit, formation energy -7.00 eV per formula unit

---

ZnFe2S4
Space group Fd-3m (No. 227), 56 atoms in the conventional cell, origin choice 2
Cell: a = 9.685 Å
Zn ×8 at 0.8750 0.8750 0.3750; neighbours 4 S at 2.32 Å
Fe ×16 at 0.5000 0.5000 0.0000; neighbours 6 S at 2.30 Å
S ×32 at 0.7370 0.7370 0.2370; neighbours 3 Fe at 2.30 Å, 1 Zn at 2.32 Å
Volume 113.5 Å³ per formula unit, formation energy -3.82 eV per formula unit
Same arrangement of atoms: Cr2CuTe4, La2EuO4, MgPr2Se4, CdTm2S4

---

La16Mn15O48
Space group P-1 (No. 2), 79 atoms in the conventional cell
Cell: a = 5.446 Å, b = 12.316 Å, c = 14.522 Å, α = 84.80 °, β = 79.94 °, γ = 78.68 °
La ×2 at 0.8519 0.0901 0.2039; neighbours 12 O at 2.41–3.29 Å
La ×2 at 0.4158 0.1416 0.0275; neighbours 12 O at 2.44–3.17 Å
La ×2 at 0.2910 0.0299 0.4036; neighbours 12 O at 2.39–3.22 Å
La ×2 at 0.6724 0.3993 0.2785; neighbours 12 O at 2.39–3.23 Å
La ×2 at 0.2212 0.4679 0.0935; neighbours 12 O at 2.40–3.25 Å
La ×2 at 0.9625 0.2126 0.8536; neighbours 12 O at 2.41–3.33 Å
La ×2 at 0.5291 0.2820 0.6567; neighbours 12 O at 2.41–3.16 Å
La ×2 at 0.9106 0.6535 0.5317; neighbours 12 O at 2.41–3.24 Å
Mn ×2 at 0.8150 0.3122 0.0607; neighbours 6 O at 1.84–2.04 Å
Mn ×2 at 0.6910 0.1865 0.4366; neighbours 6 O at 1.90–2.10 Å
Mn ×2 at 0.2603 0.2479 0.2503; neighbours 6 O at 1.90–2.10 Å
Mn ×2 at 0.6303 0.6242 0.1255; neighbours 6 O at 1.91–2.10 Å
Mn ×2 at 0.8826 0.8737 0.3745; neighbours 6 O at 1.90–2.10 Å
Mn ×2 at 0.5629 0.0637 0.8108; neighbours 6 O at 1.83–1.98 Å
Mn ×2 at 0.9305 0.4358 0.6900; neighbours 6 O at 1.89–2.07 Å
Mn ×1 at 0.5000 0.5000 0.5000; neighbours 6 O at 1.92–2.09 Å
O ×2 at 0.8565 0.1630 0.0444; neighbours 1 Mn at 1.84 Å, 4 La at 2.41–2.97 Å
O ×2 at 0.9977 0.2812 0.1727; neighbours 2 Mn at 1.93–2.02 Å, 4 La at 2.46–3.17 Å
O ×2 at 0.7699 0.4679 0.0726; neighbours 2 Mn at 1.90–2.09 Å, 4 La at 2.46–3.02 Å
O ×2 at 0.3793 0.0928 0.1986; neighbours 2 Mn at 1.91–2.06 Å, 4 La at 2.49–2.99 Å
O ×2 at 0.7568 0.0297 0.4313; neighbours 2 Mn at 1.90–2.10 Å, 4 La at 2.43–3.29 Å
O ×2 at 0.4906 0.3086 0.1528; neighbours 2 Mn at 1.92–2.03 Å, 4 La at 2.40–3.12 Å
O ×2 at 0.8478 0.6891 0.0261; neighbours 2 Mn at 1.92–2.04 Å, 4 La at 2.44–3.25 Å
O ×2 at 0.5343 0.2063 0.3238; neighbours 2 Mn at 1.95 Å, 4 La at 2.55–3.24 Å
O ×2 at 0.9015 0.5878 0.1996; neighbours 2 Mn at 1.94–1.95 Å, 4 La at 2.46–3.14 Å
O ×2 at 0.8519 0.1678 0.5495; neighbours 2 Mn at 1.93–1.97 Å, 4 La at 2.44–3.22 Å
O ×2 at 0.3646 0.6523 0.0505; neighbours 2 Mn at 1.92–2.00 Å, 4 La at 2.50–3.06 Å
O ×2 at 0.8845 0.0648 0.7226; neighbours 2 Mn at 1.93–1.98 Å, 4 La at 2.44–3.16 Å
O ×2 at 0.6170 0.3441 0.4451; neighbours 2 Mn at 1.91–2.09 Å, 4 La at 2.44–3.07 Å
O ×2 at 0.0071 0.7203 0.3169; neighbours 2 Mn at 1.89–2.08 Å, 4 La at 2.53–3.13 Å
O ×2 at 0.0335 0.1977 0.3531; neighbours 2 Mn at 1.90–2.06 Å, 4 La at 2.39–3.09 Å
O ×2 at 0.4116 0.5642 0.2258; neighbours 2 Mn at 1.91–2.04 Å, 4 La at 2.39–3.33 Å
O ×2 at 0.7280 0.9459 0.1069; neighbours 1 Mn at 1.83 Å, 4 La at 2.41–2.93 Å
O ×2 at 0.7369 0.5558 0.4022; neighbours 2 Mn at 1.92–2.07 Å, 4 La at 2.41–3.08 Å
O ×2 at 0.3481 0.1824 0.5277; neighbours 2 Mn at 1.90–2.10 Å, 4 La at 2.41–3.14 Å
O ×2 at 0.1314 0.4065 0.3017; neighbours 2 Mn at 1.92–2.10 Å, 4 La at 2.45–3.03 Å
O ×2 at 0.4924 0.7805 0.1797; neighbours 2 Mn at 1.90–2.10 Å, 4 La at 2.42–3.06 Å
O ×2 at 0.3859 0.0876 0.7023; neighbours 2 Mn at 1.95 Å, 4 La at 2.45–3.16 Å
O ×2 at 0.7641 0.4575 0.5772; neighbours 2 Mn at 1.94–1.98 Å, 4 La at 2.44–3.23 Å
O ×2 at 0.2567 0.9602 0.0918; neighbours 1 Mn at 1.83 Å, 4 La at 2.49–2.81 Å
Volume 938.9 Å³ per formula unit, formation energy -236.12 eV per formula unit

---

NiCl2O6
Space group C2/m (No. 12), 18 atoms in the conventional cell
Cell: a = 10.327 Å, b = 4.784 Å, c = 5.709 Å, β = 118.67 °
Ni ×2 at 0.0000 0.0000 0.0000; neighbours 4 O at 1.94 Å, 2 Cl at 2.55 Å
Cl ×4 at 0.2668 0.5000 0.5475; neighbours 2 Cl at 2.44 Å, 1 Ni at 2.55 Å
O ×8 at 0.4321 0.7692 0.1704; neighbours 1 O at 1.34 Å, 1 Ni at 1.94 Å
O ×4 at 0.1242 0.5000 0.9755; neighbours 2 O at 1.34 Å
Volume 123.7 Å³ per formula unit, formation energy 0.97 eV per formula unit

---

Li2Fe2S3O12
Space group C2/c (No. 15), 76 atoms in the conventional cell
Cell: a = 13.063 Å, b = 8.612 Å, c = 8.640 Å, β = 116.53 °
Li ×8 at 0.2275 0.9000 0.0480; neighbours 5 O at 1.94–2.43 Å
Fe ×8 at 0.3788 0.7501 0.4845; neighbours 6 O at 2.05–2.20 Å
S ×8 at 0.3535 0.1035 0.3213; neighbours 4 O at 1.44–1.51 Å
S ×4 at 0.5000 0.5620 0.2500; neighbours 4 O at 1.45–1.49 Å
O ×8 at 0.0872 0.9638 0.3870; neighbours 1 S at 1.49 Å, 1 Fe at 2.09 Å, 1 Li at 2.10 Å
O ×8 at 0.3119 0.1864 0.4292; neighbours 1 S at 1.46 Å, 2 Li at 1.94 Å
O ×8 at 0.3192 0.9386 0.3076; neighbours 1 S at 1.48 Å, 1 Li at 2.04 Å, 1 Fe at 2.12 Å
O ×8 at 0.2946 0.1632 0.1382; neighbours 1 S at 1.51 Å, 2 Fe at 2.16–2.20 Å, 1 Li at 2.43 Å
O ×8 at 0.4404 0.6578 0.3219; neighbours 1 S at 1.45 Å, 1 Fe at 2.06 Å
O ×8 at 0.4752 0.1216 0.3832; neighbours 1 S at 1.44 Å, 1 Fe at 2.05 Å
Volume 217.4 Å³ per formula unit, formation energy -34.41 eV per formula unit

---

Ti3W2O12
Space group Pbcn (No. 60), 68 atoms in the conventional cell
Cell: a = 12.985 Å, b = 9.208 Å, c = 9.275 Å
Ti ×4 at 0.0000 0.5211 0.7500; neighbours 4 O at 1.79–1.82 Å
Ti ×8 at 0.3625 0.6067 0.8820; neighbours 4 O at 1.72–1.88 Å
W ×8 at 0.3752 0.7540 0.5294; neighbours 6 O at 1.82–2.05 Å
O ×8 at 0.9066 0.5912 0.3387; neighbours 1 Ti at 1.79 Å, 1 W at 1.92 Å
O ×8 at 0.3666 0.5905 0.4117; neighbours 1 Ti at 1.84 Å, 1 W at 1.86 Å
O ×8 at 0.0661 0.6343 0.8810; neighbours 1 Ti at 1.82 Å, 1 W at 1.88 Å
O ×8 at 0.3381 0.6411 0.6927; neighbours 1 Ti at 1.81 Å, 1 W at 1.90 Å
O ×8 at 0.4773 0.6863 0.9306; neighbours 1 Ti at 1.72 Å, 1 W at 2.05 Å
O ×8 at 0.7445 0.6842 0.5060; neighbours 1 W at 1.82 Å, 1 Ti at 1.88 Å
Volume 277.3 Å³ per formula unit, formation energy -44.51 eV per formula unit

---

HoZrCo4
Space group F-43m (No. 216), 24 atoms in the conventional cell
Cell: a = 7.030 Å
Ho ×4 at 0.0000 0.5000 0.5000; neighbours 12 Co at 2.91 Å, 4 Zr at 3.04 Å
Zr ×4 at 0.7500 0.2500 0.2500; neighbours 12 Co at 2.91 Å, 4 Ho at 3.04 Å
Co ×16 at 0.1248 0.6248 0.8752; neighbours 6 Co at 2.48 Å, 3 Zr at 2.91 Å, 3 Ho at 2.91 Å
Volume 86.9 Å³ per formula unit, formation energy -1.48 eV per formula unit
Same arrangement of atoms: SmNi4Cd, ScCu4Sn, Mg4LaY, LuNi4Au

---

MnP4O12
Space group P2_1 (No. 4), 34 atoms in the conventional cell
Cell: a = 4.985 Å, b = 13.153 Å, c = 7.133 Å, β = 101.32 °
Mn ×2 at 0.5092 0.7321 0.5157; neighbours 6 O at 1.84–1.90 Å
P ×2 at 0.1140 0.1755 0.0862; neighbours 4 O at 1.44–1.62 Å
P ×2 at 0.7766 0.3279 0.8646; neighbours 4 O at 1.45–1.64 Å
P ×2 at 0.9829 0.8686 0.4541; neighbours 4 O at 1.50–1.57 Å
P ×2 at 0.9695 0.0953 0.4332; neighbours 4 O at 1.50–1.56 Å
O ×2 at 0.8044 0.6610 0.4611; neighbours 1 P at 1.50 Å, 1 Mn at 1.85 Å
O ×2 at 0.1391 0.1258 0.9104; neighbours 1 P at 1.44 Å
O ×2 at 0.0518 0.6061 0.7865; neighbours 2 P at 1.56–1.62 Å
O ×2 at 0.2177 0.8099 0.5704; neighbours 1 P at 1.51 Å, 1 Mn at 1.88 Å
O ×2 at 0.6302 0.7126 0.7770; neighbours 1 P at 1.53 Å, 1 Mn at 1.86 Å
O ×2 at 0.0782 0.7749 0.9444; neighbours 2 P at 1.57–1.61 Å
O ×2 at 0.7135 0.8541 0.5146; neighbours 1 P at 1.50 Å, 1 Mn at 1.90 Å
O ×2 at 0.9372 0.4835 0.5147; neighbours 2 P at 1.56 Å
O ×2 at 0.3040 0.6098 0.5137; neighbours 1 P at 1.50 Å, 1 Mn at 1.90 Å
O ×2 at 0.3808 0.7427 0.2564; neighbours 1 P at 1.53 Å, 1 Mn at 1.84 Å
O ×2 at 0.9601 0.8481 0.2373; neighbours 2 P at 1.55–1.64 Å
O ×2 at 0.6385 0.4219 0.8915; neighbours 1 P at 1.45 Å
Volume 229.3 Å³ per formula unit, formation energy -37.61 eV per formula unit

* * *

# Crystal structures (±1.2 kcal/mol per atom)

### Li3CuP2O7
Space group P-1 (No. 2), 26 atoms in the conventional cell
Cell: a = 5.100 Å, b = 7.428 Å, c = 9.027 Å, α = 70.65 °, β = 85.65 °, γ = 70.07 °
Li ×2 at 0.7953 0.1272 0.5572; neighbours 4 O at 1.88–1.99 Å
Li ×2 at 0.4824 0.8784 0.9435; neighbours 4 O at 1.83–2.00 Å
Li ×2 at 0.1216 0.8631 0.7845; neighbours 4 O at 1.98–2.03 Å
Cu ×1 at 0.5000 0.5000 0.5000; neighbours 2 O at 1.85 Å
Cu ×1 at 0.5000 0.5000 0.0000; neighbours 4 O at 1.89–2.40 Å
P ×2 at 0.9819 0.2557 0.8412; neighbours 4 O at 1.50–1.61 Å
P ×2 at 0.7425 0.7093 0.6574; neighbours 4 O at 1.51–1.60 Å
O ×2 at 0.7905 0.2699 0.9805; neighbours 1 P at 1.54 Å, 1 Cu at 1.89 Å, 2 Li at 2.00–2.03 Å
O ×2 at 0.2806 0.1576 0.8994; neighbours 1 P at 1.50 Å, 2 Li at 1.83–1.89 Å
O ×2 at 0.9010 0.1539 0.7420; neighbours 1 P at 1.50 Å, 2 Li at 1.88–1.98 Å
O ×2 at 0.5342 0.7729 0.7740; neighbours 1 P at 1.51 Å, 2 Li at 1.90–1.98 Å, 1 Cu at 2.40 Å
O ×2 at 0.9511 0.4846 0.7370; neighbours 2 P at 1.60 Å
O ×2 at 0.4060 0.2874 0.4844; neighbours 1 P at 1.53 Å, 1 Cu at 1.85 Å, 1 Li at 1.96 Å
O ×2 at 0.9354 0.8343 0.6118; neighbours 1 P at 1.52 Å, 3 Li at 1.94–1.99 Å
Volume 151.5 Å³ per formula unit, formation energy -708 kcal/mol

---

### AgHg3
Space group Pm-3m (No. 221), 4 atoms in the conventional cell
Cell: a = 4.316 Å
Ag ×1 at 0.0000 0.0000 0.0000; neighbours 12 Hg at 3.05 Å
Hg ×3 at 0.0000 0.5000 0.5000; neighbours 8 Hg at 3.05 Å, 4 Ag at 3.05 Å
Volume 80.4 Å³ per formula unit, formation energy 2 kcal/mol
Same arrangement of atoms: Tb3Er, Ca3Y, Sc3In, KPr3

---

### NaSc2Ta2P5SO24
Space group P1 (No. 1), 105 atoms in the conventional cell
Cell: a = 8.666 Å, b = 8.669 Å, c = 22.311 Å, α = 90.03 °, β = 90.15 °, γ = 119.86 °
Na: neighbours 6 O at 2.41–2.59 Å
Sc: neighbours 6 O at 1.97–2.15 Å
Ta: neighbours 6 O at 1.89–2.14 Å
P: neighbours 4 O at 1.48–1.58 Å
S: neighbours 4 O at 1.44–1.50 Å
O: neighbours 0 to 1 P at 1.48–1.58 Å, 0 to 1 Ta at 1.89–2.14 Å, 0 to 1 S at 1.44–1.50 Å, 0 to 1 Sc at 1.97–2.15 Å, 0 to 1 Na at 2.41–2.59 Å
Volume 484.5 Å³ per formula unit, formation energy -2264 kcal/mol